## Relaxed crystal structures (computed, machine-learned potential, ±0.7 kcal/mol per atom)

AgPb4ClO4
Space group P4/n (No. 85), 20 atoms in the conventional cell
Cell: a = 8.157 Å, c = 6.206 Å
Ag ×2; neighbours 4 O at 2.46 Å, 1 Cl at 2.52 Å
Pb ×8; neighbours 3 O at 2.21–2.26 Å, 1 Cl at 3.26 Å
Cl ×2; neighbours 1 Ag at 2.52 Å, 4 Pb at 3.26 Å
O ×8; neighbours 3 Pb at 2.21–2.26 Å, 1 Ag at 2.46 Å
Volume 206.4 Å³ per formula unit, formation energy -241 kcal/mol

Ag4TeCl2O6
Space group P2_13 (No. 198), 52 atoms in the conventional cell
Cell: a = 9.454 Å
Ag ×4; neighbours 3 O at 2.63 Å, 1 Cl at 2.67 Å
Ag ×12; neighbours 2 O at 2.31–2.46 Å, 2 Te at 2.91–2.93 Å
Te ×4; neighbours 6 Ag at 2.91–2.93 Å
Cl ×4; neighbours 3 O at 1.48 Å, 1 Ag at 2.67 Å
Cl ×4; neighbours 3 O at 1.50 Å
O ×12; neighbours 1 Cl at 1.48 Å, 1 Ag at 2.31 Å
O ×12; neighbours 1 Cl at 1.50 Å, 2 Ag at 2.46–2.63 Å
Volume 211.3 Å³ per formula unit, formation energy 6 kcal/mol

Ag5PS4Cl2
Space group Amm2 (No. 38), 24 atoms in the conventional cell
Cell: a = 7.346 Å, b = 11.068 Å, c = 6.218 Å
Ag ×8; neighbours 3 S at 2.51–2.95 Å, 2 Cl at 2.57–2.99 Å
Ag ×2; neighbours 2 S at 2.54 Å, 2 Cl at 2.60 Å
P ×2; neighbours 4 S at 2.05 Å
S ×4; neighbours 1 P at 2.05 Å, 3 Ag at 2.52 Å
S ×4; neighbours 1 P at 2.05 Å, 4 Ag at 2.51–2.95 Å
Cl ×4; neighbours 5 Ag at 2.57–2.99 Å
Volume 252.8 Å³ per formula unit, formation energy -112 kcal/mol